Relaxed crystal structures (calculated, ±5 kJ/mol per atom)

### MgHg2W2O8
Space group P1 (No. 1), 13 atoms in the conventional cell
Cell: a = 5.117 Å, b = 6.117 Å, c = 7.327 Å, α = 87.55 °, β = 89.44 °, γ = 89.79 °
Mg ×1 at 0.2538 0.3965 0.9942
Hg ×1 at 0.7853 0.7309 0.6543
Hg ×1 at 0.6940 0.5564 0.3577
W ×1 at 0.7518 0.1729 0.9730
W ×1 at 0.2533 0.8582 0.0305
O ×1 at 0.1271 0.6399 0.1707
O ×1 at 0.3651 0.6838 0.8535
O ×1 at 0.9217 0.3748 0.8398
O ×1 at 0.5997 0.3586 0.1377
O ×1 at 0.0723 0.1228 0.1221
O ×1 at 0.4440 0.1394 0.8535
O ×1 at 0.9239 0.9155 0.8697
O ×1 at 0.5580 0.9149 0.1432
Volume 229.1 Å³ per formula unit, formation energy -2343 kJ/mol

---

### FeN
Space group Pm-3m (No. 221), 2 atoms in the conventional cell
Cell: a = 2.553 Å
Fe ×1 at 0.5000 0.5000 0.5000
N ×1 at 0.0000 0.0000 0.0000
Volume 16.6 Å³ per formula unit, formation energy 147 kJ/mol
Same arrangement of atoms: AuAl, ErCd, EuCu, CaNi

---

### EuCo8P5
Space group Pmmn (No. 59), 28 atoms in the conventional cell, origin choice 2
Cell: a = 3.528 Å, b = 10.464 Å, c = 9.245 Å
Eu ×2 at 0.2500 0.2500 0.8228
Co ×4 at 0.7500 0.9181 0.4811
Co ×2 at 0.7500 0.2500 0.5439
Co ×4 at 0.2500 0.0052 0.1105
Co ×2 at 0.2500 0.2500 0.1515
Co ×4 at 0.2500 0.8928 0.6973
P ×4 at 0.7500 0.4400 0.6620
P ×4 at 0.7500 0.1311 0.0651
P ×2 at 0.7500 0.7500 0.6146
Volume 170.6 Å³ per formula unit, formation energy -919 kJ/mol